Solid-state reactions, energies at 0 K (computed)

3 AgI + LuF3 ⟶ 3 AgF + LuI3   700 ± 7 kJ/mol
BaS + CdSe ⟶ BaSe + CdS   2 ± 12 kJ/mol
2 Li3N + 3 CdS ⟶ 3 Li2S + Cd3N2   -314 ± 50 kJ/mol
4 LuI3 + 3 HfCl4 ⟶ 4 LuCl3 + 3 HfI4   -62 ± 20 kJ/mol
Rb2O + ZnBr2 ⟶ 2 RbBr + ZnO   -485 ± 10 kJ/mol
3 Rb2Se + 2 NdBr3 ⟶ 6 RbBr + Nd2Se3   -627 ± 50 kJ/mol

Sr3N2 + Gd2S3 = 3 SrS + 2 GdN   -672 ± 30 kJ/mol
2 GaF3 + Sc2S3 = Ga2S3 + 2 ScF3   -385 ± 30 kJ/mol

Sc2Te3 + 2 GdBr3 -> 2 ScBr3 + Gd2Te3   99 ± 40 kJ/mol
3 K2S + Mg3N2 -> 2 K3N + 3 MgS   888 ± 50 kJ/mol
3 SrTe + 2 LuI3 -> 3 SrI2 + Lu2Te3   -179 ± 40 kJ/mol
2 Cs2Te + HfBr4 -> 4 CsBr + HfTe2   -469 ± 30 kJ/mol
3 MgSe + 2 AlBr3 -> 3 MgBr2 + Al2Se3   -169 ± 40 kJ/mol
Cs2Te + BaSe -> Cs2Se + BaTe   37 ± 14 kJ/mol

2 NaCl + MgO ⟶ Na2O + MgCl2   89 ± 2 kcal/mol
2 Ag2Se + HfCl4 ⟶ 4 AgCl + HfSe2   31 ± 8 kcal/mol
3 CdBr2 + 2 LuCl3 ⟶ 3 CdCl2 + 2 LuBr3   25 ± 3 kcal/mol
BaTe + CdBr2 ⟶ BaBr2 + CdTe   -33 ± 3 kcal/mol
3 CdBr2 + 2 LaN ⟶ Cd3N2 + 2 LaBr3   -19 ± 10 kcal/mol
6 MgBr2 + Hf3N4 ⟶ 2 Mg3N2 + 3 HfBr4   302 ± 20 kcal/mol
4 GaF3 + 3 HfTe2 ⟶ 2 Ga2Te3 + 3 HfF4   -195 ± 17 kcal/mol
3 Li2S + 2 GdBr3 ⟶ 6 LiBr + Gd2S3   -62 ± 9 kcal/mol
2 AgI + CaF2 ⟶ 2 AgF + CaI2   98 ± 1.2 kcal/mol
2 CsF + SrS ⟶ Cs2S + SrF2   -1 ± 3 kcal/mol